# Relaxed crystal structure (computed, machine-learned potential, ±0.03 eV/atom)

MgCuP2O7
Space group P-1 (No. 2), 22 atoms in the conventional cell
Cell: a = 6.089 Å, b = 6.238 Å, c = 7.076 Å, α = 69.36 °, β = 76.43 °, γ = 80.91 °
Mg ×2 at 0.9419 0.2844 0.1970; neighbours 5 O at 1.99–2.07 Å
Cu ×2 at 0.6640 0.0917 0.7783; neighbours 5 O at 1.90–2.40 Å
P ×2 at 0.1604 0.2096 0.7662; neighbours 4 O at 1.50–1.57 Å
P ×2 at 0.6020 0.6396 0.6729; neighbours 4 O at 1.50–1.62 Å
O ×2 at 0.7492 0.6235 0.4548; neighbours 2 P at 1.57–1.62 Å
O ×2 at 0.9920 0.0637 0.7478; neighbours 1 P at 1.53 Å, 1 Cu at 1.94 Å, 1 Mg at 2.06 Å
O ×2 at 0.6295 0.2505 0.3637; neighbours 1 P at 1.50 Å, 1 Mg at 1.99 Å
O ×2 at 0.3916 0.6065 0.1910; neighbours 1 P at 1.50 Å, 1 Cu at 1.94 Å
O ×2 at 0.9507 0.6301 0.1138; neighbours 1 P at 1.51 Å, 2 Mg at 2.03 Å
O ×2 at 0.6508 0.9499 0.1424; neighbours 1 P at 1.50 Å, 2 Cu at 1.90–2.40 Å
O ×2 at 0.2613 0.2143 0.2686; neighbours 1 P at 1.54 Å, 1 Cu at 2.02 Å, 1 Mg at 2.07 Å
Volume 121.8 Å³ per formula unit, formation energy −2.425 eV/atom